## Relaxed crystal structures (calculated, from a machine-learned potential, ±0.05 eV/atom)

### Bi12SiO20
Space group I23 (No. 197), 66 atoms in the conventional cell
Cell: a = 10.042 Å
Si ×2; neighbours 4 O at 1.65 Å
Bi ×24; neighbours 5 O at 2.07–2.63 Å
O ×8; neighbours 1 Si at 1.65 Å, 3 Bi at 2.63 Å
O ×8; neighbours 3 Bi at 2.20 Å
O ×24; neighbours 3 Bi at 2.07–2.60 Å
Volume 506.3 Å³ per formula unit, formation energy -1.396 eV/atom

### Li2NiSiO4
Space group Pca2_1 (No. 29), 64 atoms in the conventional cell
Cell: a = 10.375 Å, b = 5.151 Å, c = 12.747 Å
Li ×4; neighbours 4 O at 1.92–2.00 Å
Li ×4; neighbours 4 O at 1.89–2.01 Å
Li ×4; neighbours 4 O at 1.88–2.04 Å
Li ×4; neighbours 4 O at 1.88–2.18 Å
Si ×4; neighbours 4 O at 1.63 Å
Si ×4; neighbours 4 O at 1.62 Å
Ni ×4; neighbours 4 O at 1.95–1.97 Å
Ni ×4; neighbours 4 O at 1.89–1.99 Å
O ×4; neighbours 1 Si at 1.64 Å, 2 Li at 1.95–2.01 Å, 1 Ni at 1.96 Å
O ×4; neighbours 1 Si at 1.64 Å, 2 Li at 1.95–2.18 Å, 1 Ni at 1.96 Å
O ×4; neighbours 1 Si at 1.62 Å, 2 Li at 1.92–1.94 Å, 1 Ni at 1.97 Å
O ×4; neighbours 1 Si at 1.63 Å, 1 Ni at 1.94 Å, 2 Li at 1.98–2.01 Å
O ×4; neighbours 1 Si at 1.64 Å, 2 Li at 1.88–2.12 Å, 1 Ni at 1.96 Å
O ×4; neighbours 1 Si at 1.64 Å, 2 Li at 1.88–2.04 Å, 1 Ni at 1.95 Å
O ×4; neighbours 1 Si at 1.63 Å, 2 Li at 1.89–1.96 Å, 1 Ni at 1.89 Å
O ×4; neighbours 1 Si at 1.63 Å, 1 Ni at 1.99 Å, 2 Li at 2.00–2.05 Å
Volume 85.2 Å³ per formula unit, formation energy -2.364 eV/atom

### Sr4GaN3O
Space group Pbca (No. 61), 72 atoms in the conventional cell
Cell: a = 7.280 Å, b = 23.596 Å, c = 7.350 Å
Sr ×8; neighbours 6 N at 2.54–3.21 Å
Sr ×8; neighbours 3 N at 2.48–2.86 Å, 3 O at 2.62–3.30 Å
Sr ×8; neighbours 3 N at 2.53–2.79 Å, 3 O at 2.57–2.92 Å
Sr ×8; neighbours 5 N at 2.49–2.92 Å, 1 O at 2.80 Å
Ga ×8; neighbours 3 N at 1.88–1.91 Å
N ×8; neighbours 1 Ga at 1.90 Å, 6 Sr at 2.53–3.21 Å
N ×8; neighbours 1 Ga at 1.88 Å, 5 Sr at 2.49–2.65 Å
N ×8; neighbours 1 Ga at 1.91 Å, 6 Sr at 2.48–2.94 Å
O ×8; neighbours 7 Sr at 2.57–3.30 Å
Volume 157.8 Å³ per formula unit, formation energy -1.203 eV/atom

### Li5BO4
Space group Pbca (No. 61), 80 atoms in the conventional cell
Cell: a = 4.862 Å, b = 14.884 Å, c = 8.485 Å
Li ×8; neighbours 4 O at 1.86–2.03 Å
Li ×8; neighbours 4 O at 1.90–1.98 Å
Li ×8; neighbours 4 O at 1.99–2.16 Å
Li ×8; neighbours 4 O at 1.92–2.01 Å
Li ×8; neighbours 6 O at 1.96–2.36 Å
B ×8; neighbours 4 O at 1.48–1.51 Å
O ×8; neighbours 1 B at 1.48 Å, 6 Li at 1.86–2.36 Å
O ×8; neighbours 1 B at 1.51 Å, 5 Li at 1.90–2.02 Å
O ×8; neighbours 1 B at 1.49 Å, 6 Li at 1.86–2.28 Å
O ×8; neighbours 1 B at 1.50 Å, 5 Li at 1.90–2.16 Å
Volume 76.8 Å³ per formula unit, formation energy -2.351 eV/atom

### AlAs3S5Cl4
Space group P2_1/m (No. 11), 26 atoms in the conventional cell
Cell: a = 6.270 Å, b = 9.732 Å, c = 11.409 Å, β = 104.48 °
Al ×2; neighbours 4 Cl at 2.13–2.15 Å
As ×4; neighbours 3 S at 2.23–2.38 Å
As ×2; neighbours 3 S at 2.25–2.29 Å
S ×4; neighbours 2 As at 2.23 Å
S ×2; neighbours 1 S at 2.02 Å, 2 As at 2.38 Å
S ×2; neighbours 1 S at 2.02 Å, 1 As at 2.29 Å
S ×2; neighbours 2 As at 2.26 Å
Cl ×2; neighbours 1 Al at 2.13 Å
Cl ×2; neighbours 1 Al at 2.13 Å
Cl ×4; neighbours 1 Al at 2.15 Å
Volume 337.1 Å³ per formula unit, formation energy -0.754 eV/atom

### Ca11Sb10
Space group Immm (No. 71), 84 atoms in the conventional cell
Cell: a = 11.791 Å, b = 12.099 Å, c = 17.236 Å
Ca ×8; neighbours 7 Sb at 3.13–3.58 Å, 8 Ca at 3.72–4.25 Å
Ca ×8; neighbours 7 Sb at 3.17–3.50 Å, 8 Ca at 3.74–4.25 Å
Ca ×8; neighbours 7 Sb at 2.93–3.73 Å, 8 Ca at 3.87–4.34 Å
Ca ×4; neighbours 9 Sb at 3.51–3.60 Å, 8 Ca at 3.92–4.27 Å
Ca ×8; neighbours 7 Sb at 3.16–3.56 Å, 6 Ca at 3.59–4.08 Å
Ca ×8; neighbours 7 Sb at 3.17–3.36 Å, 8 Ca at 3.57–4.34 Å
Sb ×4; neighbours 8 Ca at 2.96–3.47 Å
Sb ×4; neighbours 8 Ca at 2.93–3.43 Å
Sb ×4; neighbours 9 Ca at 3.13–3.60 Å
Sb ×8; neighbours 4 Sb at 2.73–3.33 Å, 7 Ca at 3.36–3.56 Å
Sb ×4; neighbours 8 Ca at 3.13–3.18 Å
Sb ×16; neighbours 2 Sb at 2.94–3.33 Å, 8 Ca at 3.18–3.73 Å
Volume 614.7 Å³ per formula unit, formation energy -1.063 eV/atom

### Na3Ca3AlAs4
Space group P6_3mc (No. 186), 22 atoms in the conventional cell
Cell: a = 9.361 Å, c = 7.163 Å
Na ×6; neighbours 4 As at 2.84–3.21 Å, 4 Ca at 3.38–3.69 Å, 2 Na at 3.84 Å
Ca ×6; neighbours 6 As at 3.02–3.51 Å, 2 Al at 3.23–3.55 Å, 4 Na at 3.38–3.69 Å, 4 Ca at 3.67–3.98 Å
Al ×2; neighbours 4 As at 2.44–2.50 Å, 6 Ca at 3.23–3.55 Å
As ×6; neighbours 1 Al at 2.44 Å, 3 Na at 2.84–2.99 Å, 4 Ca at 3.03–3.24 Å
As ×2; neighbours 1 Al at 2.50 Å, 6 Ca at 3.02–3.51 Å, 3 Na at 3.21 Å
Volume 271.8 Å³ per formula unit, formation energy -0.998 eV/atom

### Y3Fe2Ru4
Space group P-1 (No. 2), 18 atoms in the conventional cell
Cell: a = 5.190 Å, b = 5.217 Å, c = 13.050 Å, α = 88.71 °, β = 89.13 °, γ = 61.30 °
Y ×2; neighbours 8 Ru at 3.03–3.11 Å, 4 Fe at 3.10–3.13 Å, 4 Y at 3.16–3.27 Å
Y ×2; neighbours 7 Ru at 3.02–3.10 Å, 5 Fe at 3.05–3.14 Å, 4 Y at 3.16–3.29 Å
Y ×2; neighbours 9 Ru at 3.03–3.12 Å, 3 Fe at 3.11–3.14 Å, 4 Y at 3.15–3.25 Å
Fe ×1; neighbours 4 Ru at 2.59–2.61 Å, 2 Fe at 2.59 Å, 6 Y at 3.10–3.14 Å
Fe ×2; neighbours 6 Ru at 2.59–2.64 Å, 6 Y at 3.10–3.14 Å
Fe ×1; neighbours 2 Fe at 2.59 Å, 4 Ru at 2.60–2.65 Å, 6 Y at 3.05–3.13 Å
Ru ×2; neighbours 2 Fe at 2.59 Å, 4 Ru at 2.64–2.69 Å, 6 Y at 3.03–3.12 Å
Ru ×2; neighbours 3 Fe at 2.59–2.64 Å, 3 Ru at 2.66–2.71 Å, 6 Y at 3.02–3.11 Å
Ru ×1; neighbours 2 Fe at 2.60 Å, 4 Ru at 2.67–2.69 Å, 6 Y at 3.05–3.10 Å
Ru ×1; neighbours 4 Fe at 2.61–2.65 Å, 2 Ru at 2.66 Å, 6 Y at 3.06–3.10 Å
Ru ×2; neighbours 2 Fe at 2.60 Å, 4 Ru at 2.64–2.71 Å, 6 Y at 3.03–3.10 Å
Volume 154.9 Å³ per formula unit, formation energy -0.225 eV/atom

* * *

## Relaxed crystal structures (±0.03 eV per atom)

K3Sn2S3ClO12
Space group P2_1 (No. 4), 42 atoms in the conventional cell
Cell: a = 9.999 Å, b = 7.455 Å, c = 10.122 Å, β = 118.96 °
K ×2 at 0.3190 0.9744 0.6644; neighbours 9 O at 2.59–3.13 Å
K ×2 at 0.3243 0.4900 0.6571; neighbours 9 O at 2.68–2.98 Å
K ×2 at 0.0061 0.7208 0.2478; neighbours 7 O at 2.62–3.54 Å, 2 Cl at 3.08–3.14 Å
Sn ×2 at 0.7287 0.1964 0.9893; neighbours 3 O at 2.27 Å, 1 Cl at 3.04 Å
Sn ×2 at 0.2358 0.1853 0.2483; neighbours 4 O at 2.21–2.62 Å, 1 Cl at 2.73 Å
S ×2 at 0.5940 0.2446 0.6274; neighbours 4 O at 1.45–1.50 Å
S ×2 at 0.3939 0.2461 0.9774; neighbours 4 O at 1.45–1.51 Å
S ×2 at 0.0434 0.2291 0.4025; neighbours 4 O at 1.46–1.53 Å
Cl ×2 at 0.0071 0.9955 0.0205; neighbours 2 Sn at 2.73–3.04 Å, 2 K at 3.08–3.14 Å
O ×2 at 0.6488 0.1037 0.7481; neighbours 1 S at 1.50 Å, 1 Sn at 2.28 Å, 2 K at 3.13–3.54 Å
O ×2 at 0.6272 0.4211 0.7073; neighbours 1 S at 1.50 Å, 1 Sn at 2.31 Å, 1 K at 2.86 Å
O ×2 at 0.4278 0.2258 0.5328; neighbours 1 S at 1.47 Å, 1 Sn at 2.59 Å, 2 K at 2.79 Å
O ×2 at 0.3262 0.7297 0.4595; neighbours 1 S at 1.45 Å, 3 K at 2.69–2.86 Å
O ×2 at 0.4910 0.7404 0.8639; neighbours 1 S at 1.46 Å, 2 K at 2.59–2.70 Å
O ×2 at 0.4725 0.2377 0.8827; neighbours 1 S at 1.51 Å, 1 Sn at 2.27 Å, 2 K at 2.77–2.79 Å
O ×2 at 0.1147 0.0715 0.3629; neighbours 1 S at 1.53 Å, 1 Sn at 2.21 Å, 2 K at 2.82–2.85 Å
O ×2 at 0.0927 0.3883 0.3510; neighbours 1 S at 1.47 Å, 1 Sn at 2.62 Å, 2 K at 2.67–2.93 Å
O ×2 at 0.3091 0.4203 0.9397; neighbours 1 S at 1.50 Å, 1 Sn at 2.27 Å, 2 K at 2.98–3.16 Å
O ×2 at 0.1061 0.2311 0.5661; neighbours 1 S at 1.46 Å, 3 K at 2.62–2.72 Å
O ×2 at 0.2853 0.0990 0.9334; neighbours 1 S at 1.45 Å, 2 K at 2.74–3.05 Å
O ×2 at 0.1223 0.7097 0.6754; neighbours 1 S at 1.46 Å, 2 K at 2.68–2.83 Å
Volume 330.1 Å³ per formula unit, formation energy -38.79 eV per formula unit

WOF4
Space group P2_1/c (No. 14), 24 atoms in the conventional cell
Cell: a = 7.904 Å, b = 4.756 Å, c = 9.634 Å, β = 109.83 °
W ×4 at 0.2664 0.4647 0.4511; neighbours 1 O at 1.67 Å, 5 F at 1.83–2.32 Å
O ×4 at 0.1176 0.2625 0.4928; neighbours 1 W at 1.67 Å
F ×4 at 0.4912 0.1997 0.0779; neighbours 2 W at 1.95–2.32 Å
F ×4 at 0.3101 0.7627 0.0947; neighbours 1 W at 1.84 Å
F ×4 at 0.3056 0.2530 0.3049; neighbours 1 W at 1.84 Å
F ×4 at 0.1232 0.7086 0.3146; neighbours 1 W at 1.83 Å
Volume 85.2 Å³ per formula unit, formation energy -15.50 eV per formula unit